## Relaxed crystal structures (computed, from a machine-learned potential, ±0.05 eV/atom)

### Na10Y2Ta6Si11SO48
Space group P1 (No. 1), 234 atoms in the conventional cell
Cell: a = 8.950 Å, b = 15.507 Å, c = 22.228 Å, α = 89.91 °, β = 89.79 °, γ = 89.87 °
Na: neighbours 5 to 8 O at 2.25–3.05 Å
Y: neighbours 6 O at 2.10–2.41 Å
Ta: neighbours 6 O at 1.85–2.30 Å
Si: neighbours 4 O at 1.57–1.69 Å
S: neighbours 4 O at 1.44–1.49 Å
O: neighbours 0 to 1 S at 1.44–1.49 Å, 0 to 1 Ta at 1.85–2.30 Å, 0 to 1 Si at 1.57–1.69 Å, 0 to 3 Na at 2.25–3.05 Å, 0 to 1 Y at 2.10–2.41 Å
Volume 1028.2 Å³ per formula unit, formation energy -2.946 eV/atom

### NaPmTl2
Space group Fm-3m (No. 225), 16 atoms in the conventional cell
Cell: a = 7.500 Å
Na ×4 at 0.0000 0.5000 0.5000; neighbours 8 Tl at 3.25 Å, 6 Pm at 3.75 Å
Pm ×4 at 0.0000 0.5000 0.0000; neighbours 8 Tl at 3.25 Å, 6 Na at 3.75 Å
Tl ×8 at 0.2500 0.7500 0.2500; neighbours 4 Pm at 3.25 Å, 4 Na at 3.25 Å
Volume 105.5 Å³ per formula unit, formation energy -0.355 eV/atom

### Ba2SnS4
Space group P2_1/c (No. 14), 28 atoms in the conventional cell
Cell: a = 8.520 Å, b = 8.410 Å, c = 11.957 Å, β = 112.85 °
Ba ×4 at 0.9577 0.7996 0.1480; neighbours 8 S at 3.08–3.61 Å
Ba ×4 at 0.5715 0.8730 0.3348; neighbours 9 S at 3.06–4.09 Å
Sn ×4 at 0.3008 0.8119 0.9901; neighbours 4 S at 2.36–2.39 Å
S ×4 at 0.7565 0.9838 0.8917; neighbours 1 Sn at 2.39 Å, 4 Ba at 3.22–3.34 Å
S ×4 at 0.2716 0.9020 0.7946; neighbours 1 Sn at 2.38 Å, 4 Ba at 3.06–3.41 Å
S ×4 at 0.0899 0.8871 0.4422; neighbours 1 Sn at 2.36 Å, 5 Ba at 3.33–4.09 Å
S ×4 at 0.5725 0.8078 0.5979; neighbours 1 Sn at 2.39 Å, 4 Ba at 3.18–3.23 Å
Volume 197.4 Å³ per formula unit, formation energy -1.714 eV/atom

### Ba5V3ClO12
Space group P6_3/m (No. 176), 42 atoms in the conventional cell
Cell: a = 10.494 Å, c = 7.719 Å
Ba ×4 at 0.3333 0.6667 0.0006; neighbours 9 O at 2.72–3.01 Å
Ba ×6 at 0.2449 0.2560 0.2500; neighbours 6 O at 2.59–2.93 Å, 2 Cl at 3.26 Å
V ×6 at 0.4049 0.0346 0.2500; neighbours 4 O at 1.71–1.72 Å
Cl ×2 at 0.0000 0.0000 0.0000; neighbours 6 Ba at 3.26 Å
O ×6 at 0.3242 0.8456 0.2500; neighbours 1 V at 1.72 Å, 3 Ba at 2.72–2.93 Å
O ×6 at 0.5940 0.1235 0.2500; neighbours 1 V at 1.72 Å, 3 Ba at 2.59–2.74 Å
O ×12 at 0.3551 0.0973 0.0735; neighbours 1 V at 1.71 Å, 3 Ba at 2.68–3.01 Å
Volume 368.1 Å³ per formula unit, formation energy -3.103 eV/atom

### Zn3Mn2Ge3O12
Space group C2/c (No. 15), 160 atoms in the conventional cell
Cell: a = 11.936 Å, b = 16.909 Å, c = 10.196 Å, β = 123.09 °
Mn ×4 at 0.5000 0.0000 0.0000; neighbours 6 O at 1.91–2.12 Å
Mn ×4 at 0.5000 0.5000 0.5000; neighbours 6 O at 1.87–2.28 Å
Mn ×4 at 0.7500 0.7500 0.0000; neighbours 6 O at 1.88–2.22 Å
Mn ×4 at 0.7500 0.7500 0.5000; neighbours 6 O at 1.88–2.27 Å
Zn ×8 at 0.7058 0.5740 0.4032; neighbours 4 O at 1.94–2.23 Å
Zn ×8 at 0.0674 0.6969 0.1388; neighbours 5 O at 2.07–2.29 Å
Zn ×4 at 0.0000 0.6458 0.7500; neighbours 6 O at 2.11–2.28 Å
Zn ×4 at 0.0000 0.8739 0.2500; neighbours 4 O at 2.04–2.08 Å
Ge ×8 at 0.4560 0.6727 0.4038; neighbours 4 O at 1.75–1.83 Å
Ge ×8 at 0.7418 0.8741 0.2410; neighbours 4 O at 1.75–1.79 Å
Ge ×8 at 0.8122 0.4315 0.6330; neighbours 4 O at 1.72–1.76 Å
O ×8 at 0.7846 0.6543 0.6093; neighbours 1 Ge at 1.79 Å, 1 Mn at 1.88 Å, 2 Zn at 2.16–2.23 Å
O ×8 at 0.0515 0.7968 0.4334; neighbours 1 Ge at 1.79 Å, 2 Zn at 2.07 Å, 1 Mn at 2.22 Å
O ×8 at 0.4544 0.5854 0.0830; neighbours 1 Ge at 1.78 Å, 1 Mn at 1.90 Å, 1 Zn at 2.00 Å
O ×8 at 0.9234 0.5918 0.8723; neighbours 1 Ge at 1.75 Å, 1 Mn at 1.91 Å, 1 Zn at 2.11 Å
O ×8 at 0.6469 0.0081 0.9442; neighbours 1 Ge at 1.72 Å, 1 Zn at 1.94 Å, 1 Mn at 2.12 Å
O ×8 at 0.7853 0.7849 0.1941; neighbours 1 Ge at 1.75 Å, 1 Mn at 1.88 Å, 1 Zn at 2.22 Å
O ×8 at 0.6084 0.0755 0.1631; neighbours 1 Ge at 1.76 Å, 1 Mn at 1.93 Å, 1 Zn at 2.09 Å
O ×8 at 0.8640 0.9402 0.2635; neighbours 1 Ge at 1.75 Å, 1 Zn at 2.04 Å, 1 Mn at 2.28 Å
O ×8 at 0.8174 0.1719 0.2113; neighbours 1 Ge at 1.75 Å, 1 Zn at 1.96 Å, 1 Mn at 2.27 Å
O ×8 at 0.0623 0.7423 0.9335; neighbours 1 Ge at 1.83 Å, 1 Mn at 1.96 Å, 2 Zn at 2.20–2.28 Å
O ×8 at 0.6400 0.4335 0.5386; neighbours 1 Ge at 1.73 Å, 1 Mn at 1.87 Å
O ×8 at 0.8644 0.6620 0.1110; neighbours 1 Ge at 1.76 Å, 1 Mn at 1.92 Å, 1 Zn at 2.29 Å
Volume 215.5 Å³ per formula unit, formation energy -1.894 eV/atom

### Sc3Cu4Si4
Space group Immm (No. 71), 22 atoms in the conventional cell
Cell: a = 3.938 Å, b = 6.390 Å, c = 13.022 Å
Sc ×4 at 0.0000 0.0000 0.8740; neighbours 8 Si at 2.83–3.41 Å, 6 Cu at 2.84–2.91 Å, 5 Sc at 3.28–3.94 Å
Sc ×2 at 0.0000 0.5000 0.0000; neighbours 6 Si at 2.80–2.82 Å, 8 Cu at 3.23 Å, 6 Sc at 3.59–3.94 Å
Cu ×8 at 0.5000 0.3058 0.8282; neighbours 4 Si at 2.36–2.43 Å, 3 Cu at 2.48–2.92 Å, 5 Sc at 2.84–3.23 Å
Si ×4 at 0.5000 0.0000 0.7169; neighbours 6 Cu at 2.40–2.43 Å, 5 Sc at 2.82–3.41 Å
Si ×4 at 0.0000 0.6875 0.5000; neighbours 2 Cu at 2.36 Å, 1 Si at 2.40 Å, 6 Sc at 2.80–2.83 Å
Volume 163.8 Å³ per formula unit, formation energy -0.616 eV/atom

* * *

## Relaxed crystal structure (±0.03 eV/atom)

NdPO4
Space group I4_1/amd (No. 141), 24 atoms in the conventional cell, origin choice 2
Cell: a = 7.067 Å, c = 6.175 Å
Nd ×4 at 0.5000 0.2500 0.6250; neighbours 8 O at 2.40–2.46 Å
P ×4 at 0.5000 0.7500 0.8750; neighbours 4 O at 1.54 Å
O ×16 at 0.3286 0.7500 0.0287; neighbours 1 P at 1.54 Å, 2 Nd at 2.40–2.46 Å
Volume 77.1 Å³ per formula unit, formation energy -3.353 eV/atom
Same arrangement of atoms: LuPO4, YbPO4, PrVO4, LaAsO4